Crystal structures (computed, ±5 kJ/mol per atom)

In
Space group Im-3m (No. 229), 2 atoms in the conventional cell
Cell: a = 3.717 Å
In ×2 at 0.0000 0.0000 0.0000; neighbours 8 In at 3.22 Å
Volume 25.7 Å³ per formula unit, formation energy 2 kJ/mol

IrIn3
Space group P4_2/mnm (No. 136), 16 atoms in the conventional cell
Cell: a = 6.975 Å, c = 7.139 Å
In ×8 at 0.8501 0.8501 0.2547; neighbours 3 Ir at 2.64–2.76 Å, 6 In at 2.96–3.50 Å
In ×4 at 0.5000 0.0000 0.0000; neighbours 2 Ir at 2.64 Å, 8 In at 3.18–3.22 Å
Ir ×4 at 0.6554 0.6554 0.0000; neighbours 8 In at 2.64–2.76 Å, 1 Ir at 3.07 Å
Volume 86.8 Å³ per formula unit, formation energy -94 kJ/mol

IrIn2
Space group Fddd (No. 70), 48 atoms in the conventional cell, origin choice 2
Cell: a = 5.292 Å, b = 9.816 Å, c = 17.912 Å
In ×16 at 0.1250 0.9695 0.6250; neighbours 4 Ir at 2.68–2.79 Å, 9 In at 3.05–3.42 Å
In ×16 at 0.8750 0.8750 0.9608; neighbours 4 Ir at 2.76–2.85 Å, 9 In at 3.07–3.42 Å
Ir ×16 at 0.1250 0.6250 0.9947; neighbours 8 In at 2.68–2.85 Å, 2 Ir at 2.79 Å
Volume 58.1 Å³ per formula unit, formation energy -70 kJ/mol

LaIrIn2
Space group Cmcm (No. 63), 16 atoms in the conventional cell
Cell: a = 4.439 Å, b = 10.411 Å, c = 7.829 Å
La ×4 at 0.0000 0.0686 0.7500; neighbours 5 Ir at 2.94–4.20 Å, 10 In at 3.34–3.52 Å, 4 La at 4.17–4.44 Å
In ×8 at 0.0000 0.3532 0.5520; neighbours 3 Ir at 2.78–2.80 Å, 4 In at 3.10–3.19 Å, 5 La at 3.34–3.52 Å
Ir ×4 at 0.0000 0.2137 0.2500; neighbours 6 In at 2.78–2.80 Å, 5 La at 2.94–4.20 Å
Volume 90.5 Å³ per formula unit, formation energy -250 kJ/mol